# Crystal structures (calculated, ±3 kJ/mol per atom)

### Be3W2Si3O12
Space group P2_1/c (No. 14), 80 atoms in the conventional cell
Cell: a = 8.140 Å, b = 7.210 Å, c = 16.155 Å, β = 120.04 °
Be ×4; neighbours 4 O at 1.53–1.74 Å
Be ×4; neighbours 4 O at 1.53–1.81 Å
Be ×4; neighbours 4 O at 1.53–1.78 Å
Si ×4; neighbours 4 O at 1.57–1.68 Å
Si ×4; neighbours 4 O at 1.57–1.68 Å
Si ×4; neighbours 4 O at 1.57–1.68 Å
W ×4; neighbours 6 O at 2.07–2.21 Å, 1 W at 2.42 Å
W ×4; neighbours 6 O at 2.05–2.18 Å, 1 W at 2.42 Å
O ×4; neighbours 1 Si at 1.64 Å, 1 Be at 1.64 Å, 1 W at 2.15 Å
O ×4; neighbours 1 Si at 1.63 Å, 1 Be at 1.64 Å, 1 W at 2.09 Å
O ×4; neighbours 1 Be at 1.62 Å, 1 Si at 1.63 Å, 1 W at 2.07 Å
O ×4; neighbours 1 Be at 1.63 Å, 1 Si at 1.64 Å, 1 W at 2.05 Å
O ×4; neighbours 1 Si at 1.64 Å, 1 Be at 1.65 Å, 1 W at 2.16 Å
O ×4; neighbours 1 Si at 1.68 Å, 1 Be at 1.81 Å, 2 W at 2.18 Å
O ×4; neighbours 1 Si at 1.63 Å, 1 Be at 1.65 Å, 1 W at 2.15 Å
O ×4; neighbours 1 Be at 1.53 Å, 1 Si at 1.57 Å
O ×4; neighbours 1 Be at 1.53 Å, 1 Si at 1.57 Å
O ×4; neighbours 1 Be at 1.53 Å, 1 Si at 1.57 Å
O ×4; neighbours 1 Si at 1.68 Å, 1 Be at 1.74 Å, 2 W at 2.14–2.19 Å
O ×4; neighbours 1 Si at 1.68 Å, 1 Be at 1.78 Å, 2 W at 2.14–2.21 Å
Volume 205.2 Å³ per formula unit, formation energy -4873 kJ/mol

### Be2Y2SiO7
Space group P-42_1m (No. 113), 24 atoms in the conventional cell
Cell: a = 7.256 Å, c = 4.736 Å
Y ×4; neighbours 8 O at 2.24–2.61 Å
Be ×4; neighbours 4 O at 1.56–1.69 Å
Si ×2; neighbours 4 O at 1.62 Å
O ×8; neighbours 1 Si at 1.62 Å, 1 Be at 1.69 Å, 2 Y at 2.34–2.61 Å
O ×4; neighbours 1 Be at 1.58 Å, 3 Y at 2.28–2.38 Å
O ×2; neighbours 2 Be at 1.56 Å, 2 Y at 2.24 Å
Volume 124.7 Å³ per formula unit, formation energy -4169 kJ/mol
Same arrangement of atoms: Sr2MnGe2O7, Sr2ZnGe2O7, Be2Ho2GeO7, Be2Sm2GeO7

### SrBe3O4
Space group P-62c (No. 190), 16 atoms in the conventional cell
Cell: a = 4.575 Å, c = 8.887 Å
Sr ×2; neighbours 9 O at 2.64–2.69 Å
Be ×2; neighbours 3 O at 1.53 Å
Be ×4; neighbours 4 O at 1.59–1.65 Å
O ×6; neighbours 3 Be at 1.53–1.65 Å, 2 Sr at 2.69 Å
O ×2; neighbours 2 Be at 1.59 Å, 3 Sr at 2.64 Å
Volume 80.5 Å³ per formula unit, formation energy -2425 kJ/mol
Same arrangement of atoms: CaBe3O4

### BeTaO3
Space group Cm (No. 8), 10 atoms in the conventional cell
Cell: a = 5.398 Å, b = 5.263 Å, c = 5.439 Å, β = 118.34 °
Ta ×2; neighbours 5 O at 1.81–2.06 Å
Be ×2; neighbours 3 O at 1.53–1.59 Å
O ×4; neighbours 1 Be at 1.59 Å, 2 Ta at 2.04–2.06 Å
O ×2; neighbours 1 Be at 1.53 Å, 1 Ta at 1.81 Å
Volume 68.0 Å³ per formula unit, formation energy -1212 kJ/mol

### Be2Tb2O5
Space group P4/mmm (No. 123), 9 atoms in the conventional cell
Cell: a = 3.583 Å, c = 6.762 Å
Tb ×1; neighbours 8 O at 2.34 Å
Tb ×1; neighbours 12 O at 2.53–2.60 Å
Be ×2; neighbours 5 O at 1.57–1.82 Å
O ×4; neighbours 2 Be at 1.82 Å, 4 Tb at 2.34–2.60 Å
O ×1; neighbours 2 Be at 1.57 Å, 4 Tb at 2.53 Å
Volume 86.8 Å³ per formula unit, formation energy -2831 kJ/mol
Same arrangement of atoms: Ba2Tc2O5, Sr2Ge2O5, Rb2Bi2O5

### BeTbO3
Space group Pm-3m (No. 221), 5 atoms in the conventional cell
Cell: a = 3.504 Å
Tb ×1; neighbours 12 O at 2.48 Å
Be ×1; neighbours 6 O at 1.75 Å
O ×3; neighbours 2 Be at 1.75 Å, 4 Tb at 2.48 Å
Volume 43.0 Å³ per formula unit, formation energy -1349 kJ/mol
Same arrangement of atoms: LuUO3, KRuO3, TiUO3, AgSrO3